## Mg6ZnB polymorphs (calculated, ±7 meV/atom)

A) Amm2, 153.2 Å³ per formula unit, energy above the lowest 0 meV/atom
   Mg: 2 B at 2.55 Å, 10 Mg at 2.92–3.39 Å, 1 Zn at 2.98 Å
   Mg: 2 B at 2.40 Å, 10 Mg at 2.87–3.38 Å
   Mg: 1 B at 2.60 Å, 2 Zn at 2.70 Å, 9 Mg at 2.87–3.38 Å
   Mg: 2 Zn at 2.86 Å, 10 Mg at 3.01–3.39 Å
   Zn: 8 Mg at 2.70–2.98 Å
   B: 8 Mg at 2.40–2.60 Å
B) Amm2, 153.4 Å³ per formula unit, energy above the lowest 38 meV/atom
   Mg: 1 B at 2.42 Å, 8 Mg at 2.94–3.14 Å, 2 Zn at 3.08–3.11 Å
   Mg: 2 B at 2.69 Å, 9 Mg at 2.95–3.39 Å
   Mg: 2 Zn at 2.69 Å, 8 Mg at 2.95–3.24 Å
   Mg: 2 B at 2.52 Å, 2 Zn at 2.75 Å, 8 Mg at 2.94–3.39 Å
   Zn: 8 Mg at 2.69–3.11 Å
   B: 8 Mg at 2.42–2.69 Å